# Mixtures of solids and their lowest-energy products at 0 K (computed, from a machine-learned potential)

MoCl6 + PmCl3: no products of lower energy found
Ho2Se3 + K2Se: no products of lower energy found
3 MnF4 + 4 Sm → 3 Mn + 4 SmF3   -823 ± 9 kcal/mol

---

PtCl2 + Pb → Pt + PbCl2   -226 ± 8 kJ/mol
CdF2 + SnF2: no products of lower energy found
NdBr3 + DyBr3: no products of lower energy found
3 NdI3 + Ho → HoI3 + 3 NdI2   -112 ± 20 kJ/mol
Zn3N2 + DyN: no products of lower energy found
OsO2 + NiO: no products of lower energy found

---

ScBr3 + PbBr2: no products of lower energy found

ZrF4 + GeF4: no products of lower energy found

2 Li2O + Sc = 3 Li + LiScO2
Formation energies (eV): Li2O -6.23; Sc 0.00; Li 0.00; LiScO2 -13.45.
ΔE = 3×(0.00) + 1×(-13.45) − 2×(-6.23) − 1×(0.00) = -0.99 ± 0.14 eV

CrBr3 + CuBr2: no products of lower energy found

7 PbF4 + 15 FeF2 = 8 FeF3 + Pb7Fe7F34
Formation energies (eV): PbF4 -9.349; FeF2 -7.400; FeF3 -10.328; Pb7Fe7F34 -119.367.
ΔE = 8×(-10.328) + 1×(-119.367) − 7×(-9.349) − 15×(-7.400) ≈ -25.55 ± 0.3 eV

OsSe2 + 2 Mg = Os + 2 MgSe
Formation energies (eV): OsSe2 -0.898; Mg 0.000; Os 0.000; MgSe -3.044.
ΔE = 1×(0.000) + 2×(-3.044) − 1×(-0.898) − 2×(0.000) ≈ -5.19 ± 0.19 eV

Dy2S3 + Tc: no products of lower energy found

TbI3 + TaI5: no products of lower energy found

---

PmI3 + IrI3: no products of lower energy found

GeCl4 + 2 Be ⟶ Ge + 2 BeCl2
Formation energies (kcal/mol): GeCl4 -131; Be 0; Ge 0; BeCl2 -120.
ΔE = 1×(0) + 2×(-120) − 1×(-131) − 2×(0) = -109 ± 3 kcal/mol

P2O5 + Pm2O3: no products of lower energy found

ReS2 + Zr ⟶ Re + ZrS2
Formation energies (kcal/mol): ReS2 -42.4; Zr 0.0; Re 0.0; ZrS2 -120.6.
ΔE = 1×(0.0) + 1×(-120.6) − 1×(-42.4) − 1×(0.0) ≈ -78 ± 3 kcal/mol

3 MnO2 + 4 Ho ⟶ 3 Mn + 2 Ho2O3
Formation energies (kcal/mol): MnO2 -126.7; Ho 0.0; Mn 0.0; Ho2O3 -451.2.
ΔE = 3×(0.0) + 2×(-451.2) − 3×(-126.7) − 4×(0.0) ≈ -522 ± 6 kcal/mol

GdN + Mn3N2: no products of lower energy found

---

7 Lu2Te3 + 14 Pr = Lu11Te4 + 3 LuTe + 14 PrTe   -270 ± 40 kcal/mol
AlBr3 + BeBr2: no products of lower energy found
ThI4 + Sn: no products of lower energy found
MnF2 + PuF4: no products of lower energy found
2 CeS2 + In = Ce2S3 + InS   -23 ± 6 kcal/mol
12 FeCl3 + 6 W = 11 FeCl2 + FeW6Cl14   -175 ± 18 kcal/mol

---

5 UF6 + 4 Nb → 2 Nb2F5 + 5 UF4
Formation energies (eV): UF6 -23.162; Nb 0.000; Nb2F5 -19.941; UF4 -19.906.
ΔE = 2×(-19.941) + 5×(-19.906) − 5×(-23.162) − 4×(0.000) ≈ -23.60 ± 0.8 eV

Li2S + CuS: no products of lower energy found

PdBr2 + SmBr3: no products of lower energy found

ZnF2 + ThF4: no products of lower energy found

CoO + Sb2O3 → CoSb2O4
Formation energies (eV): CoO -2.41; Sb2O3 -7.41; CoSb2O4 -10.10.
ΔE = 1×(-10.10) − 1×(-2.41) − 1×(-7.41) = -0.28 ± 0.12 eV

HgBr2 + WBr4: no products of lower energy found

3 FeBr2 + 2 Sm → 3 Fe + 2 SmBr3
Formation energies (eV): FeBr2 -2.426; Sm 0.000; Fe 0.000; SmBr3 -8.588.
ΔE = 3×(0.000) + 2×(-8.588) − 3×(-2.426) − 2×(0.000) ≈ -9.90 ± 0.2 eV

SbCl5 + 5 Cs → Sb + 5 CsCl
Formation energies (eV): SbCl5 -4.859; Cs 0.000; Sb 0.000; CsCl -4.601.
ΔE = 1×(0.000) + 5×(-4.601) − 1×(-4.859) − 5×(0.000) ≈ -18.15 ± 0.2 eV

Sm2S3 + Sc → ScS + 2 SmS
Formation energies (eV): Sm2S3 -11.940; Sc 0.000; ScS -4.172; SmS -4.813.
ΔE = 1×(-4.172) + 2×(-4.813) − 1×(-11.940) − 1×(0.000) ≈ -1.86 ± 0.2 eV

EuS + Re: no products of lower energy found